Crystal structure (computed, ±0.07 eV per atom)

Pu3Si2
Space group P4/mbm (No. 127), 10 atoms in the conventional cell
Cell: a = 7.447 Å, c = 4.057 Å
Pu ×2 at 0.5000 0.5000 0.0000; neighbours 4 Si at 3.00 Å, 10 Pu at 3.41–4.06 Å
Pu ×4 at 0.6791 0.1791 0.5000; neighbours 6 Si at 2.97–3.02 Å, 11 Pu at 3.41–4.06 Å
Si ×4 at 0.1144 0.6144 0.0000; neighbours 1 Si at 2.41 Å, 8 Pu at 2.97–3.02 Å
Volume 112.5 Å³ per formula unit, formation energy -2.97 eV per formula unit
Same arrangement of atoms: Pr3Si2, Be2Ta3, Ta3B2, Zr3Si2


Crystal structures (±4 kJ/mol per atom)

### NaNpSeO6
Space group C2/m (No. 12), 36 atoms in the conventional cell
Cell: a = 15.349 Å, b = 7.221 Å, c = 6.889 Å, β = 116.55 °
Na ×4 at 0.5520 0.0000 0.7699
Np ×4 at 0.7416 0.0000 0.6294
Se ×4 at 0.7000 0.5000 0.7795
O ×8 at 0.7427 0.3286 0.6759
O ×4 at 0.8704 0.0000 0.7620
O ×4 at 0.7224 0.0000 0.9556
O ×4 at 0.6095 0.0000 0.5093
O ×4 at 0.5000 0.9064 0.0000
Volume 170.8 Å³ per formula unit, formation energy -1668 kJ/mol

---

### K2Mo2O7
Space group P-1 (No. 2), 22 atoms in the conventional cell
Cell: a = 6.905 Å, b = 7.198 Å, c = 7.503 Å, α = 82.38 °, β = 68.73 °, γ = 85.81 °
K ×2 at 0.6970 0.8387 0.8414
K ×2 at 0.7628 0.3807 0.5643
Mo ×2 at 0.2456 0.0888 0.6935
Mo ×2 at 0.1730 0.6502 0.9458
O ×2 at 0.5113 0.0907 0.6510
O ×2 at 0.9417 0.5307 0.8564
O ×2 at 0.1191 0.1857 0.9101
O ×2 at 0.8253 0.7679 0.4805
O ×2 at 0.8522 0.1491 0.2696
O ×2 at 0.2902 0.7933 0.0448
O ×2 at 0.6184 0.4617 0.2131
Volume 172.2 Å³ per formula unit, formation energy -2307 kJ/mol